Mixtures of solids and their lowest-energy products at 0 K (calculated, from a machine-learned potential)

PrCl3 + Mg: no products of lower energy found
AuBr3 + EuBr3: no products of lower energy found
Lu2Te3 + HgTe: no products of lower energy found

---

ZnBr2 + OsBr4: no products of lower energy found
3 PdBr2 + 4 Hg2Br2 ⟶ 7 HgBr2 + Pd3Hg   -1.39 ± 0.18 eV
2 XeF6 + 3 Hf ⟶ 2 Xe + 3 HfF4   -53.40 ± 0.3 eV
Np2Se5 + EuSe: no products of lower energy found
SbCl3 + OsCl4: no products of lower energy found
MgBr2 + MnBr2: no products of lower energy found
3 PdCl2 + 2 Bi ⟶ 3 Pd + 2 BiCl3   -2.44 ± 0.2 eV
As2Te3 + CdTe: no products of lower energy found
HgTe + BaTe: no products of lower energy found
8 PuS2 + 5 Sm2S3 ⟶ 4 Pu2S3 + Sm10S19   -1.50 ± 0.9 eV

---

9 TiBr4 + 12 Sm ⟶ 4 Ti + 2 Sm6Br13 + 5 TiBr2   -4903 ± 80 kJ/mol
BaS + Ac: no products of lower energy found
MnF2 + Co: no products of lower energy found
3 MnCl2 + 2 Gd ⟶ 3 Mn + 2 GdCl3   -549 ± 20 kJ/mol
ThS2 + Cd: no products of lower energy found
NdF3 + BiF3: no products of lower energy found

---

ZnO + Hg: no products of lower energy found
FeBr2 + SnBr2: no products of lower energy found
2 SbI3 + 3 Mg ⟶ 2 Sb + 3 MgI2   −850 ± 20 kJ/mol

---

OsSe2 + Sc2Se3: no products of lower energy found
PdF4 + Pu = Pd + PuF4   -13.32 ± 0.12 eV
XeF6 + LuF3: no products of lower energy found
InI3 + CrI3: no products of lower energy found
MoTe2 + TiTe2: no products of lower energy found
2 HCl + Mo = H2 + MoCl2   -0.73 ± 0.3 eV
Yb2Se3 + ReSe2: no products of lower energy found
3 PbF2 + 2 Pr = 3 Pb + 2 PrF3   -14.34 ± 0.2 eV
5 CuSe + 2 Np = Cu + Cu2Se + 2 CuNpSe2   -8.53 ± 0.5 eV
BaI2 + Ce: no products of lower energy found

---

PdTe + ZnTe: no products of lower energy found
2 Cr2O3 + 3 Rb = Cr + 3 RbCrO2   -0.68 ± 0.3 eV
TiSe2 + Tb2Se3: no products of lower energy found